Crystal structures (calculated, machine-learned potential, ±1.5 kcal/mol per atom)

AgCoN6O8
Space group P-1 (No. 2), 16 atoms in the conventional cell
Cell: a = 6.093 Å, b = 6.181 Å, c = 6.502 Å, α = 65.62 °, β = 85.66 °, γ = 69.66 °
Co ×1 at 0.5000 0.5000 0.0000
Ag ×1 at 0.0000 0.0000 0.0000
N ×2 at 0.8123 0.7514 0.1045
N ×2 at 0.4161 0.7711 0.5486
N ×2 at 0.7678 0.2351 0.1295
O ×2 at 0.6724 0.7812 0.9578
O ×2 at 0.5619 0.5796 0.6935
O ×2 at 0.7615 0.1110 0.3632
O ×2 at 0.1484 0.4148 0.7066
Volume 208.5 Å³ per formula unit, formation energy 92 kcal/mol

LiThHg2
Space group Fm-3m (No. 225), 16 atoms in the conventional cell
Cell: a = 7.202 Å
Li ×4 at 0.0000 0.0000 0.0000
Th ×4 at 0.0000 0.5000 0.0000
Hg ×8 at 0.7500 0.7500 0.7500
Volume 93.4 Å³ per formula unit, formation energy -36 kcal/mol